Ternary oxides from P2O5 and oxides of group 14 (calculated, from a machine-learned potential, ±0.17 eV)

| element | reaction | reaction energy per formula unit formed (eV) |
| --- | --- | --- |
| Si | SiO2 + P2O5 -> SiP2O7 | −1.22 |
| Ge | GeO2 + P2O5 -> GeP2O7 | −1.59 |
| Sn | SnO2 + P2O5 -> SnP2O7 | −1.89 |
| Pb | PbO2 + P2O5 -> PbP2O7 | 0.09 |